# Relaxed crystal structures (computed, ±3 kJ/mol per atom)

BaMo2P3O14
Space group Cc (No. 9), 80 atoms in the conventional cell
Cell: a = 12.964 Å, b = 9.641 Å, c = 8.600 Å, β = 99.31 °
Ba ×4 at 0.4995 0.4475 0.4999; neighbours 10 O at 2.63–3.09 Å
Mo ×4 at 0.3446 0.8516 0.6704; neighbours 6 O at 1.68–2.13 Å
Mo ×4 at 0.6518 0.1673 0.8472; neighbours 6 O at 1.68–2.06 Å
P ×4 at 0.7852 0.8958 0.6989; neighbours 4 O at 1.49–1.58 Å
P ×4 at 0.5079 0.0697 0.5044; neighbours 4 O at 1.51–1.54 Å
P ×4 at 0.2197 0.8817 0.3073; neighbours 4 O at 1.50–1.59 Å
O ×4 at 0.3805 0.3052 0.1126; neighbours 1 Mo at 1.68 Å, 1 Ba at 3.08 Å
O ×4 at 0.7284 0.9728 0.2249; neighbours 1 P at 1.50 Å, 1 Mo at 2.06 Å
O ×4 at 0.5920 0.9936 0.9215; neighbours 1 P at 1.52 Å, 1 Mo at 1.99 Å
O ×4 at 0.7728 0.1386 0.0214; neighbours 1 P at 1.54 Å, 1 Mo at 2.01 Å, 1 Ba at 3.09 Å
O ×4 at 0.1115 0.0687 0.7446; neighbours 1 P at 1.50 Å, 2 Ba at 2.63–2.83 Å
O ×4 at 0.7234 0.7810 0.7782; neighbours 2 P at 1.58 Å
O ×4 at 0.3096 0.0553 0.7413; neighbours 1 P at 1.51 Å, 1 Mo at 2.13 Å
O ×4 at 0.2329 0.1061 0.9883; neighbours 1 P at 1.54 Å, 1 Mo at 2.00 Å, 1 Ba at 3.09 Å
O ×4 at 0.4391 0.1625 0.3846; neighbours 1 P at 1.54 Å, 1 Mo at 2.04 Å, 1 Ba at 2.98 Å
O ×4 at 0.5791 0.7274 0.4415; neighbours 1 Mo at 1.68 Å, 1 Ba at 2.96 Å
O ×4 at 0.2329 0.7983 0.7728; neighbours 2 Mo at 1.82–1.88 Å
O ×4 at 0.8993 0.1006 0.2631; neighbours 1 P at 1.49 Å, 2 Ba at 2.67–2.82 Å
O ×4 at 0.5529 0.8291 0.1369; neighbours 1 P at 1.54 Å, 1 Mo at 2.04 Å, 1 Ba at 2.95 Å
O ×4 at 0.4488 0.9543 0.5709; neighbours 1 P at 1.51 Å, 1 Mo at 1.98 Å
Volume 265.2 Å³ per formula unit, formation energy -4793 kJ/mol

Ba3Mo2P4O18
Space group P-1 (No. 2), 54 atoms in the conventional cell
Cell: a = 4.799 Å, b = 9.128 Å, c = 17.895 Å, α = 87.73 °, β = 88.15 °, γ = 78.35 °
Ba ×2 at 0.7801 0.9952 0.7482; neighbours 11 O at 2.71–3.19 Å
Ba ×2 at 0.0989 0.4020 0.8536; neighbours 11 O at 2.68–3.31 Å
Ba ×2 at 0.5338 0.4096 0.3444; neighbours 11 O at 2.71–3.53 Å
Mo ×2 at 0.3064 0.7622 0.4488; neighbours 6 O at 1.69–2.12 Å
Mo ×2 at 0.1715 0.2287 0.0499; neighbours 6 O at 1.69–2.08 Å
P ×2 at 0.2411 0.1400 0.4345; neighbours 4 O at 1.51–1.56 Å
P ×2 at 0.2977 0.8474 0.0707; neighbours 4 O at 1.52–1.55 Å
P ×2 at 0.1317 0.2899 0.6781; neighbours 4 O at 1.51–1.55 Å
P ×2 at 0.6297 0.2651 0.1757; neighbours 4 O at 1.52–1.56 Å
O ×2 at 0.9367 0.2719 0.1456; neighbours 1 P at 1.56 Å, 1 Mo at 2.03 Å, 2 Ba at 2.95–3.14 Å
O ×2 at 0.2104 0.4076 0.0347; neighbours 1 Mo at 1.69 Å, 2 Ba at 2.87–3.31 Å
O ×2 at 0.3074 0.7698 0.1474; neighbours 1 P at 1.52 Å, 3 Ba at 2.74–2.96 Å
O ×2 at 0.8640 0.9916 0.9247; neighbours 1 P at 1.52 Å, 1 Mo at 2.08 Å, 1 Ba at 3.19 Å
O ×2 at 0.3922 0.1557 0.9570; neighbours 1 P at 1.55 Å, 1 Mo at 2.00 Å, 1 Ba at 3.00 Å
O ×2 at 0.7324 0.4154 0.5321; neighbours 1 Mo at 1.69 Å, 2 Ba at 2.89–3.53 Å
O ×2 at 0.7311 0.8151 0.2600; neighbours 1 P at 1.51 Å, 3 Ba at 2.71–3.18 Å
O ×2 at 0.6506 0.0205 0.5905; neighbours 1 P at 1.53 Å, 1 Mo at 2.12 Å, 1 Ba at 2.90 Å
O ×2 at 0.1629 0.7565 0.0162; neighbours 1 P at 1.54 Å, 1 Mo at 2.00 Å, 1 Ba at 3.06 Å
O ×2 at 0.5058 0.8250 0.8789; neighbours 1 P at 1.54 Å, 1 Mo at 2.01 Å, 1 Ba at 3.16 Å
O ×2 at 0.8741 0.2270 0.6523; neighbours 1 P at 1.55 Å, 1 Mo at 2.02 Å, 2 Ba at 2.77–3.50 Å
O ×2 at 0.9753 0.5521 0.2936; neighbours 1 P at 1.53 Å, 3 Ba at 2.68–2.89 Å
O ×2 at 0.1010 0.2367 0.3700; neighbours 1 P at 1.51 Å, 3 Ba at 2.87–3.01 Å
O ×2 at 0.0555 0.1381 0.5054; neighbours 1 P at 1.53 Å, 1 Mo at 1.96 Å
O ×2 at 0.6734 0.6925 0.3905; neighbours 1 P at 1.54 Å, 1 Mo at 2.02 Å, 1 Ba at 2.95 Å
O ×2 at 0.4739 0.4256 0.1853; neighbours 1 P at 1.52 Å, 3 Ba at 2.87–2.97 Å
O ×2 at 0.5034 0.2051 0.4563; neighbours 1 P at 1.56 Å, 1 Mo at 2.01 Å, 1 Ba at 2.71 Å
O ×2 at 0.3413 0.8234 0.7499; neighbours 1 P at 1.52 Å, 3 Ba at 2.73–2.87 Å
Volume 383.4 Å³ per formula unit, formation energy -7216 kJ/mol